Relaxed crystal structure (calculated, from a machine-learned potential, ±0.03 eV per atom)

CuIn2Te3Cl
Space group P1 (No. 1), 7 atoms in the conventional cell
Cell: a = 5.881 Å, b = 6.328 Å, c = 7.354 Å, α = 65.13 °, β = 66.75 °, γ = 89.17 °
In ×1 at 0.0253 0.0091 0.9947; neighbours 1 Cl at 2.56 Å, 3 Te at 2.74–2.76 Å
In ×1 at 0.7626 0.2872 0.4697; neighbours 1 Cl at 2.59 Å, 3 Te at 2.75 Å
Cu ×1 at 0.4442 0.3992 0.0445; neighbours 3 Te at 2.51–2.55 Å
Te ×1 at 0.5867 0.0649 0.2876; neighbours 1 Cu at 2.51 Å, 2 In at 2.75 Å
Te ×1 at 0.1884 0.6308 0.2400; neighbours 1 Cu at 2.55 Å, 2 In at 2.75 Å
Te ×1 at 0.3643 0.4263 0.7234; neighbours 1 Cu at 2.52 Å, 2 In at 2.74–2.76 Å
Cl ×1 at 0.8784 0.9325 0.7401; neighbours 2 In at 2.56–2.59 Å
Volume 224.3 Å³ per formula unit, formation energy -3.39 eV per formula unit

Relaxed crystal structures (±5 kJ/mol per atom)

MnPd2In
Space group Fm-3m (No. 225), 16 atoms in the conventional cell
Cell: a = 6.326 Å
Mn ×4 at 0.0000 0.0000 0.0000; neighbours 8 Pd at 2.74 Å, 6 In at 3.16 Å
In ×4 at 0.5000 0.0000 0.0000; neighbours 8 Pd at 2.74 Å, 6 Mn at 3.16 Å
Pd ×8 at 0.7500 0.7500 0.7500; neighbours 4 In at 2.74 Å, 4 Mn at 2.74 Å, 6 Pd at 3.16 Å
Volume 63.3 Å³ per formula unit, formation energy -235 kJ/mol

RbCrO3
Space group Amm2 (No. 38), 10 atoms in the conventional cell
Cell: a = 3.171 Å, b = 6.962 Å, c = 6.945 Å
Rb ×2 at 0.5000 0.5000 0.9549; neighbours 11 O at 2.81–3.54 Å
Cr ×2 at 0.0000 0.5000 0.4188; neighbours 4 O at 1.64–1.83 Å
O ×4 at 0.0000 0.3055 0.2864; neighbours 1 Cr at 1.64 Å, 4 Rb at 2.90–3.11 Å
O ×2 at 0.5000 0.5000 0.5509; neighbours 2 Cr at 1.83 Å, 3 Rb at 2.81–3.54 Å
Volume 76.7 Å³ per formula unit, formation energy -912 kJ/mol

ScGaO3
Space group P6_3/mmc (No. 194), 10 atoms in the conventional cell
Cell: a = 3.274 Å, c = 11.737 Å
Sc ×2 at 0.0000 0.0000 0.5000; neighbours 8 O at 2.13–2.93 Å
Ga ×2 at 0.6667 0.3333 0.7500; neighbours 5 O at 1.89–1.95 Å
O ×4 at 0.6667 0.3333 0.5841; neighbours 1 Ga at 1.95 Å, 3 Sc at 2.13 Å
O ×2 at 0.0000 0.0000 0.7500; neighbours 3 Ga at 1.89 Å, 2 Sc at 2.93 Å
Volume 54.5 Å³ per formula unit, formation energy -1506 kJ/mol

Na4AlHfSi2PO12
Space group Cc (No. 9), 84 atoms in the conventional cell
Cell: a = 15.189 Å, b = 9.103 Å, c = 8.911 Å, β = 125.47 °
Na ×4 at 0.8119 0.0719 0.7563; neighbours 7 O at 2.39–2.94 Å
Na ×4 at 0.4812 0.1196 0.6826; neighbours 7 O at 2.35–2.91 Å
Na ×4 at 0.6881 0.5550 0.7646; neighbours 7 O at 2.36–2.74 Å
Na ×4 at 0.2385 0.2486 0.4858; neighbours 6 O at 2.29–2.62 Å
Hf ×4 at 0.8967 0.7471 0.9389; neighbours 6 O at 2.00–2.12 Å
Al ×4 at 0.1026 0.2180 0.0467; neighbours 5 O at 1.80–1.97 Å
Si ×4 at 0.0018 0.9510 0.7429; neighbours 4 O at 1.62 Å
Si ×4 at 0.3556 0.8893 0.7502; neighbours 4 O at 1.62–1.64 Å
P ×4 at 0.6517 0.8933 0.7820; neighbours 4 O at 1.51–1.55 Å
O ×4 at 0.6617 0.8408 0.9538; neighbours 1 P at 1.52 Å, 1 Al at 1.90 Å, 1 Na at 2.44 Å
O ×4 at 0.5802 0.5487 0.9259; neighbours 1 Si at 1.62 Å, 1 Al at 1.80 Å, 2 Na at 2.64–2.74 Å
O ×4 at 0.4684 0.8144 0.9153; neighbours 1 Si at 1.62 Å, 1 Al at 1.88 Å, 2 Na at 2.35–2.94 Å
O ×4 at 0.3386 0.1328 0.0550; neighbours 1 Si at 1.62 Å, 1 Hf at 2.00 Å, 2 Na at 2.36–2.90 Å
O ×4 at 0.4268 0.4422 0.0670; neighbours 1 Si at 1.62 Å, 1 Hf at 2.01 Å, 1 Na at 2.55 Å
O ×4 at 0.5437 0.1598 0.1108; neighbours 1 P at 1.53 Å, 1 Hf at 2.00 Å, 1 Na at 2.91 Å
O ×4 at 0.2553 0.1809 0.2456; neighbours 1 Si at 1.63 Å, 1 Al at 1.97 Å, 3 Na at 2.38–2.43 Å
O ×4 at 0.0788 0.1527 0.2178; neighbours 1 Si at 1.62 Å, 1 Al at 1.86 Å, 3 Na at 2.37–2.46 Å
O ×4 at 0.6614 0.9417 0.2834; neighbours 1 P at 1.51 Å, 3 Na at 2.29–2.44 Å
O ×4 at 0.7349 0.8203 0.7576; neighbours 1 P at 1.55 Å, 1 Hf at 2.12 Å, 3 Na at 2.53–2.58 Å
O ×4 at 0.9187 0.8461 0.7529; neighbours 1 Si at 1.63 Å, 1 Hf at 2.08 Å, 3 Na at 2.50–2.63 Å
O ×4 at 0.3533 0.0684 0.7650; neighbours 1 Si at 1.64 Å, 1 Hf at 2.07 Å, 3 Na at 2.49–2.62 Å
Volume 250.9 Å³ per formula unit, formation energy -6006 kJ/mol

RbPaO3
Space group Pm-3m (No. 221), 5 atoms in the conventional cell
Cell: a = 4.363 Å
Rb ×1 at 0.5000 0.5000 0.5000; neighbours 12 O at 3.08 Å
Pa ×1 at 0.0000 0.0000 0.0000; neighbours 6 O at 2.18 Å
O ×3 at 0.5000 0.0000 0.0000; neighbours 2 Pa at 2.18 Å, 4 Rb at 3.08 Å
Volume 83.0 Å³ per formula unit, formation energy -1644 kJ/mol

Ca8Mn6Al2O21
Space group P1 (No. 1), 37 atoms in the conventional cell
Cell: a = 7.207 Å, b = 7.355 Å, c = 8.235 Å, α = 90.01 °, β = 90.50 °, γ = 90.34 °
Ca ×1 at 0.7391 0.2589 0.2228; neighbours 9 O at 2.28–3.07 Å
Ca ×1 at 0.7459 0.2295 0.8045; neighbours 8 O at 2.26–2.98 Å
Ca ×1 at 0.2318 0.2555 0.2021; neighbours 9 O at 2.24–3.13 Å
Ca ×1 at 0.2483 0.2688 0.7599; neighbours 8 O at 2.28–3.11 Å
Ca ×1 at 0.7553 0.7408 0.2635; neighbours 9 O at 2.31–3.14 Å
Ca ×1 at 0.7577 0.7381 0.7039; neighbours 8 O at 2.23–2.90 Å
Ca ×1 at 0.2639 0.7364 0.2847; neighbours 8 O at 2.24–3.08 Å
Ca ×1 at 0.2471 0.7473 0.7019; neighbours 8 O at 2.27–2.90 Å
Mn ×1 at 0.4849 0.9790 0.0174; neighbours 5 O at 1.82–2.23 Å
Mn ×1 at 0.5095 0.0244 0.5500; neighbours 6 O at 1.77–2.07 Å
Mn ×1 at 0.0030 0.5276 0.9537; neighbours 6 O at 1.84–2.29 Å
Mn ×1 at 0.9951 0.4627 0.4840; neighbours 6 O at 1.82–2.61 Å
Mn ×1 at 0.4911 0.5070 0.0223; neighbours 5 O at 1.81–1.98 Å
Mn ×1 at 0.5015 0.4753 0.4826; neighbours 5 O at 1.84–2.05 Å
Al ×1 at 0.0060 0.9849 0.0039; neighbours 4 O at 1.74–1.78 Å
Al ×1 at 0.0033 0.0156 0.4956; neighbours 4 O at 1.76–1.80 Å
O ×1 at 0.5049 0.0775 0.3405; neighbours 1 Mn at 1.77 Å, 4 Ca at 2.36–3.14 Å
O ×1 at 0.5088 0.9347 0.7878; neighbours 2 Mn at 1.93–2.07 Å, 4 Ca at 2.42–3.11 Å
O ×1 at 0.0257 0.5423 0.1764; neighbours 2 Mn at 1.84–2.61 Å, 4 Ca at 2.39–2.95 Å
O ×1 at 0.9596 0.4708 0.7152; neighbours 2 Mn at 1.92–2.03 Å, 4 Ca at 2.45–2.90 Å
O ×1 at 0.4633 0.4649 0.2384; neighbours 2 Mn at 1.82–2.03 Å, 4 Ca at 2.28–2.92 Å
O ×1 at 0.0239 0.2175 0.9505; neighbours 1 Al at 1.77 Å, 1 Mn at 2.29 Å, 4 Ca at 2.29–3.07 Å
O ×1 at 0.9997 0.2153 0.3780; neighbours 1 Al at 1.76 Å, 1 Mn at 2.02 Å, 2 Ca at 2.24–2.29 Å
O ×1 at 0.4818 0.2402 0.9891; neighbours 2 Mn at 1.93–1.98 Å, 4 Ca at 2.45–2.66 Å
O ×1 at 0.5185 0.2735 0.6185; neighbours 2 Mn at 1.86–1.92 Å, 2 Ca at 2.26–2.28 Å
O ×1 at 0.0007 0.8121 0.8603; neighbours 1 Al at 1.74 Å, 1 Mn at 2.23 Å, 2 Ca at 2.23–2.27 Å
O ×1 at 0.0011 0.7814 0.4489; neighbours 1 Al at 1.76 Å, 4 Ca at 2.35–2.77 Å, 1 Mn at 2.36 Å
O ×1 at 0.5022 0.7445 0.0861; neighbours 2 Mn at 1.82 Å, 2 Ca at 2.33–2.38 Å
O ×1 at 0.5077 0.7537 0.5018; neighbours 2 Mn at 2.03–2.05 Å, 4 Ca at 2.44–2.67 Å
O ×1 at 0.7827 0.9886 0.0938; neighbours 1 Al at 1.78 Å, 1 Mn at 2.23 Å, 3 Ca at 2.28–2.98 Å
O ×1 at 0.7800 0.0256 0.5894; neighbours 1 Al at 1.79 Å, 1 Mn at 1.97 Å, 2 Ca at 2.32–2.34 Å
O ×1 at 0.2190 0.9670 0.1112; neighbours 1 Al at 1.77 Å, 1 Mn at 2.07 Å, 2 Ca at 2.24 Å
O ×1 at 0.2328 0.0292 0.5819; neighbours 1 Al at 1.80 Å, 1 Mn at 2.01 Å, 2 Ca at 2.29 Å
O ×1 at 0.7338 0.5043 0.9645; neighbours 2 Mn at 1.82–1.95 Å, 4 Ca at 2.42–3.02 Å
O ×1 at 0.7494 0.4847 0.4334; neighbours 2 Mn at 1.82 Å, 3 Ca at 2.35–2.90 Å
O ×1 at 0.2721 0.5311 0.9147; neighbours 2 Mn at 1.81–1.97 Å, 3 Ca at 2.32–3.13 Å
O ×1 at 0.2488 0.4892 0.5169; neighbours 2 Mn at 1.85 Å, 4 Ca at 2.43–3.11 Å
Volume 436.5 Å³ per formula unit, formation energy -9639 kJ/mol

Sm3Si2S8I
Space group C2/c (No. 15), 56 atoms in the conventional cell
Cell: a = 15.622 Å, b = 7.699 Å, c = 10.674 Å, β = 97.95 °
Sm ×8 at 0.3016 0.3778 0.8192; neighbours 8 S at 2.87–3.01 Å, 1 I at 3.39 Å
Sm ×4 at 0.5000 0.8991 0.7500; neighbours 8 S at 2.83–3.26 Å, 1 I at 3.19 Å
Si ×8 at 0.1593 0.4632 0.5282; neighbours 4 S at 2.10–2.12 Å
S ×8 at 0.1449 0.7481 0.1476; neighbours 1 Si at 2.10 Å, 3 Sm at 2.88–3.01 Å
S ×8 at 0.1490 0.5995 0.8349; neighbours 1 Si at 2.10 Å, 3 Sm at 2.83–2.96 Å
S ×8 at 0.2835 0.4298 0.0856; neighbours 1 Si at 2.12 Å, 3 Sm at 2.88–2.96 Å
S ×8 at 0.0666 0.6583 0.5417; neighbours 1 Si at 2.11 Å, 3 Sm at 2.91–3.26 Å
I ×4 at 0.5000 0.4848 0.7500; neighbours 3 Sm at 3.19–3.39 Å
Volume 317.9 Å³ per formula unit, formation energy -2269 kJ/mol

CrMn2Ru
Space group Fm-3m (No. 225), 16 atoms in the conventional cell
Cell: a = 5.974 Å
Mn ×8 at 0.7500 0.7500 0.2500; neighbours 4 Ru at 2.59 Å, 4 Cr at 2.59 Å, 6 Mn at 2.99 Å
Cr ×4 at 0.5000 0.5000 0.0000; neighbours 8 Mn at 2.59 Å, 6 Ru at 2.99 Å
Ru ×4 at 0.5000 0.0000 0.0000; neighbours 8 Mn at 2.59 Å, 6 Cr at 2.99 Å
Volume 53.3 Å³ per formula unit, formation energy -1 kJ/mol